# ERh2 in Fd-3m (No. 227): E = La, Pr, Nd, Ho, Tm and Yb (calculated, ±1.2 kcal/mol per atom)

compound  a (Å)  energy of formation (kcal/mol)
LaRh2     7.622  -44
PrRh2     7.558  -47
NdRh2     7.542  -47
HoRh2     7.441  -50
TmRh2     7.417  -50
YbRh2     7.413  -36

* * *

# Rh3L in I4/mmm (No. 139): L = Si, Sn and Pb (±0.05 eV/atom)

- Rh3Si: a 3.812 Å, c 7.229 Å, volume per formula unit 52.5 Å³, L–Rh distance 2.63 Å, formation energy -0.346 eV/atom
- Rh3Sn: a 3.972 Å, c 7.534 Å, volume per formula unit 59.4 Å³, L–Rh distance 2.74 Å, formation energy -0.304 eV/atom
- Rh3Pb: a 4.023 Å, c 7.593 Å, volume per formula unit 61.5 Å³, L–Rh distance 2.77 Å, formation energy -0.020 eV/atom

* * *

# QRh in Pm-3m (No. 221): Q = Sc, Ti, Mn, Fe and Zn (±1.2 kcal/mol per atom)

| compound | a (Å) | volume per formula unit (Å³) | formation energy from the elements (kcal/mol) |
| --- | --- | --- | --- |
| ScRh | 3.198 | 32.7 | -48 |
| TiRh | 3.084 | 29.3 | -33 |
| MnRh | 3.025 | 27.7 | -16 |
| FeRh | 2.980 | 26.5 | -6 |
| ZnRh | 2.986 | 26.6 | -20 |

* * *

# G5Rh3 in P6_3/mcm (No. 193): G = Dy, Ho, Er, Tm and Lu

| compound | a (Å) | c (Å) | volume per formula unit (Å³) | G–Rh distance (Å) | formation energy (kcal/mol) |
| --- | --- | --- | --- | --- | --- |
| Dy5Rh3 | 8.164 | 6.228 | 179.7 | 2.83 | -127 |
| Ho5Rh3 | 8.135 | 6.196 | 177.6 | 2.83 | -131 |
| Er5Rh3 | 8.116 | 6.167 | 175.9 | 2.82 | -133 |
| Tm5Rh3 | 8.098 | 6.130 | 174.0 | 2.82 | -135 |
| Lu5Rh3 | 8.051 | 6.078 | 170.6 | 2.82 | -136 |

* * *

# Crystal structures of RhAg3 (±7 meV/atom)

1) Fm-3m, 64.1 Å³ per formula unit, energy above the lowest 7 meV/atom; a = 6.353 Å
   Ag (0.750, 0.750, 0.250): 4 Rh at 2.75 Å, 10 Ag at 2.75–3.18 Å
   Ag (0.500, 0.000, 0.000): 8 Ag at 2.75 Å, 6 Rh at 3.18 Å
   Rh (0.500, 0.500, 0.000): 14 Ag at 2.75–3.18 Å
2) Pm-3m, 63.8 Å³ per formula unit, energy above the lowest 4 meV/atom; a = 3.996 Å
   Ag (0.000, 0.500, 0.500): 8 Ag at 2.83 Å, 4 Rh at 2.83 Å
   Rh (0.000, 0.000, 0.000): 12 Ag at 2.83 Å
3) P6_3/mmc, 63.9 Å³ per formula unit, energy above the lowest 0 meV/atom; a = 5.660 Å, c = 4.606 Å
   Ag (0.336, 0.168, 0.750): 8 Ag at 2.81–2.85 Å, 4 Rh at 2.82 Å
   Rh (0.667, 0.333, 0.250): 12 Ag at 2.82 Å

* * *

# Crystal structures of MnRh2Al

A) Fm-3m, 54.0 Å³ per formula unit, relative energy 0 meV/atom; a = 5.999 Å
   Mn (0.000, 0.500, 0.000): 8 Rh at 2.60 Å, 6 Al at 3.00 Å
   Al (0.000, 0.000, 0.000): 8 Rh at 2.60 Å, 6 Mn at 3.00 Å
   Rh (0.250, 0.250, 0.750): 4 Al at 2.60 Å, 4 Mn at 2.60 Å, 6 Rh at 3.00 Å
B) P4/mmm, 54.2 Å³ per formula unit, relative energy 9 meV/atom; a = 2.991 Å, c = 6.058 Å
   Mn (0.000, 0.000, 0.500): 8 Rh at 2.64 Å, 4 Mn at 2.99 Å, 2 Al at 3.03 Å
   Al (0.000, 0.000, 0.000): 8 Rh at 2.56 Å, 4 Al at 2.99 Å, 2 Mn at 3.03 Å
   Rh (0.500, 0.500, 0.239): 4 Al at 2.56 Å, 4 Mn at 2.64 Å, 6 Rh at 2.89–3.17 Å

* * *

# Crystal structures of RhAsO4

A) Cmmm, 58.2 Å³ per formula unit, energy above the lowest 31 meV/atom; a = 6.179 Å, b = 6.367 Å, c = 2.957 Å
   As (0.500, 0.000, 0.500): 6 O at 1.77–1.88 Å
   Rh (0.000, 0.000, 0.000): 6 O at 1.98–2.01 Å
   O (0.000, 0.316, 0.000): 2 As at 1.88 Å, 1 Rh at 2.01 Å
   O (0.787, 0.000, 0.500): 1 As at 1.77 Å, 2 Rh at 1.98 Å

B) I4_1md, 58.6 Å³ per formula unit, energy above the lowest 0 meV/atom; a = 6.298 Å, c = 5.910 Å
   As (0.000, 0.000, 0.244): 6 O at 1.78–1.95 Å
   Rh (0.500, 0.500, 0.257): 6 O at 1.95–2.03 Å
   O (0.690, 0.000, 0.230): 2 As at 1.84–1.95 Å, 1 Rh at 2.03 Å
   O (0.688, 0.000, 0.770): 1 As at 1.78 Å, 2 Rh at 1.95–1.97 Å

* * *

# MRh2As2 in P4/nmm (No. 129): M = La, Ce, Pr and Nd (±5 kJ/mol per atom)

{"compound": "LaRh2As2", "a (Å)": "4.280", "c (Å)": "9.909", "volume per formula unit (Å³)": "90.8", "M–As distance (Å)": "3.23", "formation energy from the elements (kJ/mol)": "-509"}
{"compound": "CeRh2As2", "a (Å)": "4.251", "c (Å)": "9.876", "volume per formula unit (Å³)": "89.2", "M–As distance (Å)": "3.22", "formation energy from the elements (kJ/mol)": "-513"}
{"compound": "PrRh2As2", "a (Å)": "4.240", "c (Å)": "9.887", "volume per formula unit (Å³)": "88.9", "M–As distance (Å)": "3.22", "formation energy from the elements (kJ/mol)": "-499"}
{"compound": "NdRh2As2", "a (Å)": "4.231", "c (Å)": "9.871", "volume per formula unit (Å³)": "88.4", "M–As distance (Å)": "3.21", "formation energy from the elements (kJ/mol)": "-494"}

* * *

# Crystal structures of FeRhAs (±0.5 kcal/mol)

A) Amm2, 41.8 Å³ per formula unit, relative energy 8.6 kcal/mol; a = 2.812 Å, b = 4.270 Å, c = 6.969 Å
   Fe (0.500, 0.500, 0.173): 6 As at 2.63–2.85 Å, 6 Rh at 2.75–2.79 Å, 2 Fe at 2.81 Å
   As (0.000, 0.500, 0.492): 3 Rh at 2.38–2.40 Å, 6 Fe at 2.63–2.85 Å, 2 As at 2.81 Å
   Rh (0.000, 0.500, 0.834): 3 As at 2.38–2.40 Å, 6 Fe at 2.75–2.79 Å, 2 Rh at 2.81 Å
B) P-62m, 42.0 Å³ per formula unit, relative energy 0.0 kcal/mol; a = 6.332 Å, c = 3.627 Å
   Fe (0.000, 0.399, 0.000): 5 As at 2.53–2.65 Å, 6 Rh at 2.81–2.87 Å, 4 Fe at 3.35 Å
   As (0.333, 0.667, 0.500): 3 Rh at 2.37 Å, 6 Fe at 2.65 Å
   As (0.000, 0.000, 0.000): 6 Rh at 2.46 Å, 3 Fe at 2.53 Å
   Rh (0.000, 0.738, 0.500): 4 As at 2.37–2.46 Å, 6 Fe at 2.81–2.87 Å, 2 Rh at 2.87 Å

* * *

# Crystal structures of MnRhAs

a) P-62m, 44.4 Å³ per formula unit, energy above the lowest 0.0 kcal/mol; a = 6.454 Å, c = 3.696 Å
   Mn (0.409, 0.409, 0.000): 5 As at 2.64–2.69 Å, 6 Rh at 2.85–2.96 Å, 6 Mn at 3.38–3.70 Å
   As (0.000, 0.000, 0.000): 6 Rh at 2.47 Å, 3 Mn at 2.64 Å
   As (0.667, 0.333, 0.500): 3 Rh at 2.45 Å, 6 Mn at 2.69 Å
   Rh (0.254, 0.000, 0.500): 4 As at 2.45–2.47 Å, 2 Rh at 2.84 Å, 6 Mn at 2.85–2.96 Å
b) P-62m, 42.4 Å³ per formula unit, energy above the lowest 14.2 kcal/mol; a = 6.420 Å, c = 3.564 Å
   Mn (0.264, 0.264, 0.500): 4 As at 2.39–2.46 Å, 6 Rh at 2.83–2.87 Å, 4 Mn at 2.94–3.56 Å
   As (0.000, 0.000, 0.000): 6 Mn at 2.46 Å, 3 Rh at 2.48 Å
   As (0.333, 0.667, 0.500): 3 Mn at 2.39 Å, 6 Rh at 2.67 Å
   Rh (0.386, 0.000, 0.000): 5 As at 2.48–2.67 Å, 6 Mn at 2.83–2.87 Å, 4 Rh at 3.45 Å